Relaxed crystal structures (computed, from a machine-learned potential, ±0.7 kcal/mol per atom)

### RbPO3
Space group P1 (No. 1), 10 atoms in the conventional cell
Cell: a = 4.556 Å, b = 5.922 Å, c = 7.113 Å, α = 65.40 °, β = 89.53 °, γ = 88.85 °
Rb ×1 at 0.2771 0.6384 0.7090; neighbours 9 O at 2.84–3.75 Å
Rb ×1 at 0.7773 0.3505 0.2886; neighbours 9 O at 2.83–3.74 Å
P ×1 at 0.2382 0.9338 0.1438; neighbours 4 O at 1.48–1.61 Å
P ×1 at 0.7383 0.0756 0.8567; neighbours 4 O at 1.48–1.61 Å
O ×1 at 0.7716 0.8527 0.8135; neighbours 1 P at 1.48 Å, 4 Rb at 2.85–3.67 Å
O ×1 at 0.8028 0.3253 0.6946; neighbours 1 P at 1.48 Å, 3 Rb at 2.83–3.03 Å
O ×1 at 0.3025 0.0239 0.3044; neighbours 1 P at 1.48 Å, 3 Rb at 2.84–3.02 Å
O ×1 at 0.2718 0.6670 0.1895; neighbours 1 P at 1.48 Å, 4 Rb at 2.84–3.63 Å
O ×1 at 0.4102 0.0993 0.9334; neighbours 2 P at 1.61 Å, 2 Rb at 2.97–3.75 Å
O ×1 at 0.9102 0.0335 0.0665; neighbours 2 P at 1.61 Å, 2 Rb at 2.97–3.74 Å
Volume 87.2 Å³ per formula unit, formation energy -295 kcal/mol

---

### RbPO3
Space group P2_1/c (No. 14), 40 atoms in the conventional cell
Cell: a = 11.751 Å, b = 4.582 Å, c = 14.454 Å, β = 116.49 °
Rb ×4 at 0.9323 0.2088 0.1350; neighbours 8 O at 2.83–3.75 Å
Rb ×4 at 0.6019 0.7402 0.4292; neighbours 8 O at 2.81–3.16 Å
P ×4 at 0.3080 0.3146 0.8086; neighbours 4 O at 1.48–1.61 Å
P ×4 at 0.7827 0.1874 0.3326; neighbours 4 O at 1.48–1.62 Å
O ×4 at 0.2406 0.7552 0.0772; neighbours 1 P at 1.48 Å, 3 Rb at 2.83–3.03 Å
O ×4 at 0.7983 0.7942 0.6628; neighbours 1 P at 1.48 Å, 4 Rb at 2.90–3.21 Å
O ×4 at 0.9117 0.2883 0.8393; neighbours 1 P at 1.48 Å, 3 Rb at 2.84–3.07 Å
O ×4 at 0.5615 0.7566 0.1130; neighbours 1 P at 1.48 Å, 3 Rb at 2.81–2.93 Å
O ×4 at 0.7261 0.8643 0.2966; neighbours 2 P at 1.61 Å, 2 Rb at 2.94–3.75 Å
O ×4 at 0.6825 0.3649 0.2327; neighbours 2 P at 1.61 Å, 1 Rb at 3.16 Å
Volume 87.1 Å³ per formula unit, formation energy -296 kcal/mol

---

### RbPO3
Space group P2_1 (No. 4), 60 atoms in the conventional cell
Cell: a = 7.438 Å, b = 18.716 Å, c = 8.363 Å, β = 95.83 °
Rb ×2 at 0.3109 0.9478 0.3725; neighbours 10 O at 2.78–3.62 Å
Rb ×2 at 0.6641 0.0312 0.1507; neighbours 10 O at 2.68–3.68 Å
Rb ×2 at 0.5328 0.8842 0.8299; neighbours 10 O at 2.79–3.75 Å
Rb ×2 at 0.5267 0.1109 0.6779; neighbours 10 O at 2.75–3.60 Å
Rb ×2 at 0.0391 0.1846 0.2195; neighbours 8 O at 2.79–3.27 Å
Rb ×2 at 0.8554 0.8197 0.2505; neighbours 7 O at 2.68–3.65 Å
P ×2 at 0.9936 0.0836 0.5741; neighbours 2 O at 1.50 Å, 2 P at 2.26 Å
P ×2 at 0.0421 0.9239 0.9535; neighbours 2 O at 1.49 Å, 2 P at 2.26–2.28 Å
P ×2 at 0.0226 0.1137 0.8375; neighbours 2 O at 1.50 Å, 2 P at 2.26 Å
P ×2 at 0.0149 0.8858 0.6955; neighbours 2 O at 1.49 Å, 2 P at 2.26–2.29 Å
P ×2 at 0.2017 0.0281 0.9611; neighbours 2 O at 1.50 Å, 2 P at 2.26–2.28 Å
P ×2 at 0.8641 0.9739 0.5477; neighbours 2 O at 1.50 Å, 2 P at 2.27–2.29 Å
O ×2 at 0.8521 0.1299 0.4845; neighbours 1 P at 1.50 Å, 3 Rb at 2.92–3.52 Å
O ×2 at 0.1494 0.8708 0.0566; neighbours 1 P at 1.49 Å, 3 Rb at 3.01–3.59 Å
O ×2 at 0.1804 0.0817 0.5219; neighbours 1 P at 1.50 Å, 3 Rb at 2.82–3.27 Å
O ×2 at 0.8527 0.9410 0.9831; neighbours 1 P at 1.49 Å, 3 Rb at 2.68–3.18 Å
O ×2 at 0.1403 0.1789 0.8559; neighbours 1 P at 1.50 Å, 3 Rb at 2.78–3.60 Å
O ×2 at 0.8811 0.8254 0.6883; neighbours 1 P at 1.50 Å, 3 Rb at 2.79–3.65 Å
O ×2 at 0.8444 0.1140 0.9068; neighbours 1 P at 1.50 Å, 3 Rb at 2.89–3.15 Å
O ×2 at 0.1958 0.8752 0.6365; neighbours 1 P at 1.49 Å, 2 Rb at 2.80–2.85 Å
O ×2 at 0.3709 0.0192 0.8808; neighbours 1 P at 1.50 Å, 3 Rb at 2.75–2.98 Å
O ×2 at 0.6729 0.9791 0.5881; neighbours 1 P at 1.50 Å, 3 Rb at 2.83–3.14 Å
O ×2 at 0.2156 0.0519 0.1340; neighbours 1 P at 1.51 Å, 3 Rb at 2.83–3.35 Å
O ×2 at 0.9029 0.9550 0.3802; neighbours 1 P at 1.50 Å, 3 Rb at 2.76–3.04 Å
O ×2 at 0.3049 0.7731 0.3722; neighbours 1 O at 1.20 Å, 3 Rb at 3.27–3.50 Å
O ×2 at 0.6330 0.2270 0.1134; neighbours 1 O at 1.21 Å, 3 Rb at 3.16–3.68 Å
O ×2 at 0.5428 0.8879 0.1690; neighbours 4 Rb at 2.68–2.84 Å
O ×2 at 0.4015 0.1295 0.3145; neighbours 4 Rb at 2.92–3.51 Å
O ×2 at 0.5190 0.2083 0.0090; neighbours 1 O at 1.21 Å, 3 Rb at 3.32–3.65 Å
O ×2 at 0.4311 0.7648 0.4727; neighbours 1 O at 1.20 Å, 3 Rb at 3.17–3.75 Å
Volume 96.5 Å³ per formula unit, formation energy -177 kcal/mol

* * *

Isostructural RbTP2O7, T = Tb, Dy, Ho, Er, Tm and Lu, P2_1/c (No. 14) (±3 kJ/mol per atom)

| compound | a (Å) | b (Å) | c (Å) | β (°) | volume per formula unit (Å³) | T–O distance (Å) | formation energy (kJ/mol) |
| --- | --- | --- | --- | --- | --- | --- | --- |
| RbTbP2O7 | 7.643 | 11.039 | 8.666 | 105.4 | 176.2 | 2.22 | -3187 |
| RbDyP2O7 | 7.643 | 10.990 | 8.650 | 105.5 | 175.1 | 2.20 | -3201 |
| RbHoP2O7 | 7.644 | 10.937 | 8.637 | 105.5 | 173.9 | 2.19 | -3209 |
| RbErP2O7 | 7.641 | 10.894 | 8.625 | 105.6 | 172.9 | 2.18 | -3217 |
| RbTmP2O7 | 7.632 | 10.853 | 8.606 | 105.6 | 171.7 | 2.17 | -3217 |
| RbLuP2O7 | 7.633 | 10.757 | 8.582 | 105.5 | 169.7 | 2.15 | -3213 |

* * *

Mixtures of solids and their lowest-energy products at 0 K

2 Rb2S + 6 PuS2 = 3 Pu2S3 + Rb2S3 + 2 RbS   -2.25 ± 0.5 eV
SnBr2 + Zn = Sn + ZnBr2   -0.81 ± 0.08 eV
CsBr + SrBr2 = CsSrBr3   -0.08 ± 0.04 eV

* * *

Reactions of solids, 0 K

3 Rb2S + 2 LaBr3 → 6 RbBr + La2S3   −710 ± 40 kJ/mol
GaBr3 + LuN → GaN + LuBr3   −140 ± 20 kJ/mol
3 Rb2S + 2 YBr3 → 6 RbBr + Y2S3   −786 ± 40 kJ/mol

* * *

Rb2S + SrCl2 → 2 RbCl + SrS
Formation energies (eV): Rb2S -3.64; SrCl2 -8.68; RbCl -4.52; SrS -4.97.
ΔE = 2×(-4.52) + 1×(-4.97) − 1×(-3.64) − 1×(-8.68) = -1.69 ± 0.14 eV

2 AgCl + MgI2 → 2 AgI + MgCl2
Formation energies (eV): AgCl -1.321; MgI2 -3.808; AgI -0.646; MgCl2 -6.670.
ΔE = 2×(-0.646) + 1×(-6.670) − 2×(-1.321) − 1×(-3.808) ≈ -1.51 ± 0.05 eV

4 NaI + HfCl4 → 4 NaCl + HfI4
Formation energies (eV): NaI -3.005; HfCl4 -10.397; NaCl -4.278; HfI4 -5.143.
ΔE = 4×(-4.278) + 1×(-5.143) − 4×(-3.005) − 1×(-10.397) ≈ 0.16 ± 0.09 eV

SrS + ZnI2 → SrI2 + ZnS
Formation energies (eV): SrS -4.971; ZnI2 -2.251; SrI2 -5.885; ZnS -2.093.
ΔE = 1×(-5.885) + 1×(-2.093) − 1×(-4.971) − 1×(-2.251) ≈ -0.76 ± 0.11 eV

Zn3N2 + Ga2O3 → 3 ZnO + 2 GaN
Formation energies (eV): Zn3N2 -0.24; Ga2O3 -11.39; ZnO -3.65; GaN -1.37.
ΔE = 3×(-3.65) + 2×(-1.37) − 1×(-0.24) − 1×(-11.39) = -2.06 ± 0.3 eV

2 Al2Te3 + 3 ZrSe2 → 2 Al2Se3 + 3 ZrTe2
Formation energies (eV): Al2Te3 -2.827; ZrSe2 -4.563; Al2Se3 -5.270; ZrTe2 -3.079.
ΔE = 2×(-5.270) + 3×(-3.079) − 2×(-2.827) − 3×(-4.563) ≈ -0.43 ± 0.6 eV

* * *

Isostructural RbJS2, J = Ga, In and Tl, C2/c (No. 15) (±0.03 eV per atom)

compound,a (Å),b (Å),c (Å),β (°),J–S distance (Å),energy of formation (eV per formula unit)
RbGaS2,10.439,10.439,15.327,99.8,2.27,−5.14
RbInS2,11.018,11.018,15.510,100.2,2.45,−4.66
RbTlS2,11.152,11.152,15.593,100.4,2.50,−3.13

* * *

Crystal structures of Rb3S2O8 (±8 kJ/mol)

A) C2/c, 211.9 Å³ per formula unit, relative energy 0.0 kJ/mol; a = 14.697 Å, b = 5.891 Å, c = 10.040 Å, β = 102.8 °
   Rb: 10 O at 2.85–3.70 Å
   S: 4 O at 1.46–1.54 Å
   O: 1 S at 1.46–1.54 Å, 3 to 4 Rb at 2.85–3.70 Å
B) R-3c, 211.2 Å³ per formula unit, relative energy 2.0 kJ/mol; a = 11.670 Å, c = 42.972 Å
   Rb: 10 to 12 O at 2.74–3.61 Å
   S: 4 O at 1.46–1.54 Å
   O: 1 S at 1.46–1.54 Å, 3 to 4 Rb at 2.74–3.61 Å

* * *

Mixtures of solids and their lowest-energy products at 0 K

3 Rb2S + 2 Ho = 5 Rb + HoS + RbHoS2
Formation energies (kcal/mol): Rb2S -84; Ho 0; Rb 0; HoS -105; RbHoS2 -199.
ΔE = 5×(0) + 1×(-105) + 1×(-199) − 3×(-84) − 2×(0) = -52 ± 9 kcal/mol

18 MoTe2 + 36 Pd = 3 Mo + 5 Mo3Te4 + 4 Pd9Te4
Formation energies (kcal/mol): MoTe2 -23.6; Pd 0.0; Mo 0.0; Mo3Te4 -48.3; Pd9Te4 -111.4.
ΔE = 3×(0.0) + 5×(-48.3) + 4×(-111.4) − 18×(-23.6) − 36×(0.0) ≈ -262 ± 40 kcal/mol

TiTe2 + Tl2Te: no products of lower energy found

HgF2 + Pb = Hg + PbF2
Formation energies (kcal/mol): HgF2 -107; Pb 0; Hg 0; PbF2 -161.
ΔE = 1×(0) + 1×(-161) − 1×(-107) − 1×(0) = -54 ± 1.8 kcal/mol

5 CoF3 + 3 Ta = 5 Co + 3 TaF5
Formation energies (kcal/mol): CoF3 -188.2; Ta 0.0; Co 0.0; TaF5 -459.8.
ΔE = 5×(0.0) + 3×(-459.8) − 5×(-188.2) − 3×(0.0) ≈ -438 ± 10 kcal/mol

MnF4 + Th = Mn + ThF4
Formation energies (kcal/mol): MnF4 -265; Th 0; Mn 0; ThF4 -505.
ΔE = 1×(0) + 1×(-505) − 1×(-265) − 1×(0) = -240 ± 3 kcal/mol

AlN + LaN: no products of lower energy found

PCl3 + DyCl3: no products of lower energy found